Mixtures of solids and their lowest-energy products at 0 K (calculated)

FeBr2 + Cr → Fe + CrBr2   -56 ± 8 kJ/mol
CoCl2 + Re: no products of lower energy found
PrBr3 + Ag: no products of lower energy found